Relaxed crystal structure (computed, ±0.03 eV/atom)

NaMnCPO7
Space group P2_1/c (No. 14), 44 atoms in the conventional cell
Cell: a = 9.002 Å, b = 6.054 Å, c = 10.076 Å, β = 90.82 °
Na ×4 at 0.7274 0.5895 0.0976; neighbours 6 O at 2.25–2.62 Å
Mn ×4 at 0.8443 0.2450 0.3875; neighbours 6 O at 1.86–1.92 Å, 1 C at 2.34 Å
P ×4 at 0.9374 0.7538 0.3583; neighbours 4 O at 1.52–1.54 Å
C ×4 at 0.5909 0.2655 0.3325; neighbours 3 O at 1.21–1.33 Å, 1 Mn at 2.34 Å
O ×4 at 0.5397 0.7658 0.1972; neighbours 1 C at 1.21 Å, 1 Na at 2.25 Å
O ×4 at 0.6481 0.2412 0.4534; neighbours 1 C at 1.32 Å, 1 Mn at 1.90 Å, 1 Na at 2.57 Å
O ×4 at 0.7026 0.2885 0.2493; neighbours 1 C at 1.33 Å, 1 Mn at 1.89 Å, 1 Na at 2.39 Å
O ×4 at 0.8199 0.9367 0.3742; neighbours 1 P at 1.54 Å, 1 Mn at 1.88 Å, 1 Na at 2.42 Å
O ×4 at 0.8593 0.5495 0.4124; neighbours 1 P at 1.53 Å, 1 Mn at 1.86 Å
O ×4 at 0.9743 0.7289 0.2107; neighbours 1 P at 1.54 Å, 1 Mn at 1.92 Å, 1 Na at 2.62 Å
O ×4 at 0.9228 0.3078 0.0615; neighbours 1 P at 1.52 Å, 1 Mn at 1.91 Å, 1 Na at 2.48 Å
Volume 137.3 Å³ per formula unit, formation energy -2.017 eV/atom

* * *

Relaxed crystal structures (±5 kJ/mol per atom)

PmAgZn2
Space group Fm-3m (No. 225), 16 atoms in the conventional cell
Cell: a = 6.726 Å
Pm ×4 at 0.5000 0.5000 0.5000; neighbours 8 Zn at 2.91 Å, 6 Ag at 3.36 Å, 12 Pm at 4.76 Å
Zn ×8 at 0.2500 0.7500 0.2500; neighbours 4 Ag at 2.91 Å, 4 Pm at 2.91 Å
Ag ×4 at 0.0000 0.0000 0.0000; neighbours 8 Zn at 2.91 Å, 6 Pm at 3.36 Å
Volume 76.1 Å³ per formula unit, formation energy -112 kJ/mol

NaEuO2
Space group R-3m (No. 166), 12 atoms in the conventional cell
Cell: a = 3.475 Å, c = 16.504 Å
Na ×3 at 0.3333 0.6667 0.6667; neighbours 6 O at 2.55 Å
Eu ×3 at 0.0000 0.0000 0.5000; neighbours 6 O at 2.33 Å
O ×6 at 0.3333 0.6667 0.4285; neighbours 3 Eu at 2.33 Å, 3 Na at 2.55 Å
Volume 57.5 Å³ per formula unit, formation energy -1073 kJ/mol

Ba3Gd2P4S16
Space group Pbcn (No. 60), 100 atoms in the conventional cell
Cell: a = 19.041 Å, b = 10.250 Å, c = 12.622 Å
Ba ×8 at 0.7275 0.2121 0.1110; neighbours 9 S at 3.20–3.55 Å
Ba ×4 at 0.5000 0.8825 0.2500; neighbours 8 S at 3.23–3.39 Å
Gd ×8 at 0.5742 0.3714 0.3877; neighbours 8 S at 2.75–3.02 Å
P ×8 at 0.1037 0.9951 0.8598; neighbours 4 S at 2.00–2.05 Å
P ×8 at 0.6309 0.9407 0.9529; neighbours 4 S at 2.01–2.07 Å
S ×8 at 0.6536 0.5668 0.2701; neighbours 1 P at 2.00 Å, 1 Gd at 2.92 Å, 1 Ba at 3.37 Å
S ×8 at 0.8066 0.2961 0.8878; neighbours 1 P at 2.07 Å, 1 Gd at 2.85 Å, 2 Ba at 3.31–3.55 Å
S ×8 at 0.5167 0.3870 0.6006; neighbours 1 P at 2.05 Å, 2 Gd at 2.91–3.02 Å, 1 Ba at 3.36 Å
S ×8 at 0.9305 0.8190 0.1681; neighbours 1 P at 2.04 Å, 2 Gd at 2.82–2.88 Å, 1 Ba at 3.28 Å
S ×8 at 0.6464 0.9321 0.1142; neighbours 1 P at 2.06 Å, 3 Ba at 3.26–3.31 Å
S ×8 at 0.3508 0.8794 0.1040; neighbours 1 P at 2.01 Å, 2 Ba at 3.23–3.39 Å
S ×8 at 0.3302 0.5058 0.9848; neighbours 1 P at 2.02 Å, 1 Gd at 2.79 Å, 2 Ba at 3.20–3.32 Å
S ×8 at 0.4686 0.1169 0.0851; neighbours 1 P at 2.04 Å, 1 Gd at 2.75 Å, 1 Ba at 3.23 Å
Volume 615.9 Å³ per formula unit, formation energy -3364 kJ/mol

Ag2MgCo6H4P6O24
Space group P1 (No. 1), 43 atoms in the conventional cell
Cell: a = 6.374 Å, b = 8.066 Å, c = 9.531 Å, α = 92.26 °, β = 107.28 °, γ = 104.19 °
Mg ×1 at 0.5542 0.0166 0.0358; neighbours 5 O at 2.08–2.19 Å
Co ×1 at 0.7794 0.6751 0.3303; neighbours 5 O at 2.05–2.28 Å
Co ×1 at 0.3875 0.1374 0.4461; neighbours 6 O at 2.04–2.16 Å
Co ×1 at 0.8542 0.4221 0.0921; neighbours 6 O at 2.06–2.16 Å
Co ×1 at 0.6089 0.8621 0.5538; neighbours 6 O at 2.03–2.18 Å
Co ×1 at 0.1496 0.5857 0.9062; neighbours 6 O at 2.04–2.14 Å
Co ×1 at 0.2227 0.3191 0.6744; neighbours 5 O at 2.07–2.23 Å
Ag ×1 at 0.8237 0.4739 0.5489; neighbours 3 O at 2.51–2.72 Å, 1 Ag at 2.63 Å
Ag ×1 at 0.1770 0.5250 0.4511; neighbours 3 O at 2.56–2.68 Å, 1 Ag at 2.63 Å
P ×1 at 0.7389 0.2178 0.7777; neighbours 4 O at 1.54 Å
P ×1 at 0.2620 0.7846 0.2217; neighbours 4 O at 1.54–1.56 Å
P ×1 at 0.6240 0.6411 0.8351; neighbours 4 O at 1.51–1.62 Å
P ×1 at 0.8506 0.1105 0.3508; neighbours 4 O at 1.51–1.63 Å
P ×1 at 0.3759 0.3624 0.1661; neighbours 4 O at 1.51–1.62 Å
P ×1 at 0.1426 0.8812 0.6454; neighbours 4 O at 1.49–1.63 Å
H ×1 at 0.7069 0.9146 0.8488; neighbours 1 O at 1.02 Å
H ×1 at 0.9795 0.9364 0.2441; neighbours 1 O at 1.01 Å
H ×1 at 0.2745 0.0882 0.1419; neighbours 1 O at 1.01 Å
H ×1 at 0.0255 0.0548 0.7612; neighbours 1 O at 1.00 Å
O ×1 at 0.6760 0.0807 0.4314; neighbours 1 P at 1.51 Å, 2 Co at 2.04–2.18 Å
O ×1 at 0.8284 0.9260 0.2626; neighbours 1 H at 1.01 Å, 1 P at 1.63 Å, 1 Co at 2.13 Å
O ×1 at 0.3426 0.1745 0.0829; neighbours 1 H at 1.01 Å, 1 P at 1.62 Å, 1 Mg at 2.19 Å
O ×1 at 0.1676 0.0648 0.7344; neighbours 1 H at 1.00 Å, 1 P at 1.63 Å, 1 Co at 2.12 Å
O ×1 at 0.6146 0.6629 0.6768; neighbours 1 P at 1.51 Å, 1 Co at 2.03 Å, 1 Ag at 2.72 Å
O ×1 at 0.7973 0.2072 0.2173; neighbours 1 P at 1.51 Å, 1 Co at 2.16 Å, 1 Mg at 2.19 Å
O ×1 at 0.3812 0.3389 0.3235; neighbours 1 P at 1.51 Å, 1 Co at 2.04 Å, 1 Ag at 2.68 Å
O ×1 at 0.1761 0.7647 0.7625; neighbours 1 P at 1.49 Å, 1 Co at 2.04 Å
O ×1 at 0.8287 0.5812 0.9200; neighbours 1 P at 1.52 Å, 2 Co at 2.08–2.11 Å
O ×1 at 0.6536 0.8301 0.9159; neighbours 1 H at 1.02 Å, 1 P at 1.62 Å, 1 Mg at 2.18 Å
O ×1 at 0.2315 0.9654 0.2578; neighbours 1 P at 1.56 Å, 1 Co at 2.05 Å
O ×1 at 0.3221 0.7975 0.0762; neighbours 1 P at 1.55 Å, 1 Co at 2.14 Å, 1 Mg at 2.14 Å
O ×1 at 0.7619 0.0354 0.7418; neighbours 1 P at 1.55 Å, 1 Co at 2.05 Å
O ×1 at 0.6928 0.2124 0.9278; neighbours 1 P at 1.54 Å, 1 Mg at 2.08 Å, 1 Co at 2.09 Å
O ×1 at 0.4531 0.7352 0.3405; neighbours 1 P at 1.54 Å, 2 Co at 2.07–2.28 Å, 1 Ag at 2.62 Å
O ×1 at 0.0330 0.6605 0.2152; neighbours 1 P at 1.54 Å, 2 Co at 2.08–2.23 Å, 1 Ag at 2.56 Å
O ×1 at 0.5432 0.2653 0.6608; neighbours 1 P at 1.54 Å, 2 Co at 2.09–2.23 Å, 1 Ag at 2.64 Å
O ×1 at 0.1758 0.4271 0.0808; neighbours 1 P at 1.52 Å, 2 Co at 2.07–2.13 Å
O ×1 at 0.0888 0.1729 0.4611; neighbours 1 P at 1.52 Å, 2 Co at 2.04–2.13 Å
O ×1 at 0.4047 0.5175 0.8436; neighbours 1 P at 1.53 Å, 2 Co at 2.07 Å
O ×1 at 0.9043 0.8305 0.5307; neighbours 1 P at 1.53 Å, 2 Co at 2.03–2.07 Å
O ×1 at 0.5998 0.4815 0.1597; neighbours 1 P at 1.53 Å, 2 Co at 2.05 Å
O ×1 at 0.3185 0.9178 0.5648; neighbours 1 P at 1.52 Å, 2 Co at 2.04–2.16 Å
O ×1 at 0.9666 0.3415 0.7804; neighbours 1 P at 1.54 Å, 2 Co at 2.13–2.20 Å, 1 Ag at 2.51 Å
Volume 450.3 Å³ per formula unit, formation energy -7772 kJ/mol

Ca3In2Ge3O12
Space group Ia-3d (No. 230), 160 atoms in the conventional cell
Cell: a = 12.539 Å
Ca ×24 at 0.1250 0.0000 0.2500; neighbours 8 O at 2.42–2.52 Å
In ×16 at 0.0000 0.0000 0.0000; neighbours 6 O at 2.14 Å
Ge ×24 at 0.8750 0.5000 0.7500; neighbours 4 O at 1.76 Å
O ×96 at 0.5925 0.6948 0.7850; neighbours 1 Ge at 1.76 Å, 1 In at 2.14 Å, 2 Ca at 2.42–2.52 Å
Volume 246.4 Å³ per formula unit, formation energy -4922 kJ/mol

Tl2Ca2O5
Space group Cmc2_1 (No. 36), 36 atoms in the conventional cell
Cell: a = 3.348 Å, b = 11.164 Å, c = 13.343 Å
Ca ×4 at 0.0000 0.0305 0.2611; neighbours 7 O at 2.31–2.67 Å
Ca ×4 at 0.5000 0.2847 0.1118; neighbours 6 O at 2.24–2.44 Å
Tl ×4 at 0.5000 0.0118 0.0034; neighbours 6 O at 2.10–2.41 Å
Tl ×4 at 0.0000 0.2382 0.8868; neighbours 6 O at 2.07–2.40 Å
O ×4 at 0.5000 0.1727 0.2511; neighbours 1 Tl at 2.07 Å, 3 Ca at 2.24–2.31 Å
O ×4 at 0.0000 0.4086 0.3580; neighbours 3 Tl at 2.13–2.37 Å, 2 Ca at 2.52 Å
O ×4 at 0.5000 0.0696 0.6453; neighbours 1 Tl at 2.10 Å, 4 Ca at 2.38–2.54 Å
O ×4 at 0.0000 0.1240 0.4454; neighbours 4 Tl at 2.39–2.40 Å, 2 Ca at 2.44–2.67 Å
O ×4 at 0.5000 0.3386 0.5372; neighbours 3 Tl at 2.18–2.41 Å, 2 Ca at 2.39 Å
Volume 124.7 Å³ per formula unit, formation energy -1704 kJ/mol

Mg5Sb
Space group Cm (No. 8), 12 atoms in the conventional cell
Cell: a = 11.783 Å, b = 3.275 Å, c = 7.462 Å, β = 106.38 °
Mg ×2 at 0.5015 0.5000 0.9981; neighbours 10 Mg at 3.16–3.28 Å, 2 Sb at 3.22 Å
Mg ×2 at 0.6694 0.0000 0.3317; neighbours 9 Mg at 3.11–3.28 Å, 3 Sb at 3.18–3.20 Å
Mg ×2 at 0.5549 0.5000 0.6063; neighbours 2 Sb at 3.10 Å, 10 Mg at 3.13–3.28 Å
Mg ×2 at 0.8290 0.5000 0.6703; neighbours 11 Mg at 3.13–3.28 Å, 1 Sb at 3.18 Å
Mg ×2 at 0.7196 0.0000 0.9443; neighbours 10 Mg at 3.11–3.28 Å, 2 Sb at 3.21 Å
Sb ×2 at 0.8920 0.5000 0.2826; neighbours 10 Mg at 3.10–3.22 Å, 2 Sb at 3.28 Å
Volume 138.2 Å³ per formula unit, formation energy -32 kJ/mol

K2LiCeI6
Space group Fm-3m (No. 225), 40 atoms in the conventional cell
Cell: a = 11.905 Å
K ×8 at 0.2500 0.2500 0.7500; neighbours 12 I at 4.21 Å
Li ×4 at 0.5000 0.0000 0.0000; neighbours 6 I at 2.88 Å
Ce ×4 at 0.5000 0.5000 0.0000; neighbours 6 I at 3.07 Å
I ×24 at 0.7580 0.5000 0.0000; neighbours 1 Li at 2.88 Å, 1 Ce at 3.07 Å, 4 K at 4.21 Å
Volume 421.8 Å³ per formula unit, formation energy -1499 kJ/mol